# Crystal structure (computed, ±0.07 eV per atom)

Pa3As4
Space group I-43d (No. 220), 28 atoms in the conventional cell
Cell: a = 8.506 Å
Pa ×12 at 0.7500 0.3750 0.5000; neighbours 8 As at 2.91–2.98 Å, 12 Pa at 3.98–4.76 Å
As ×16 at 0.5791 0.0791 0.4209; neighbours 6 Pa at 2.91–2.98 Å
Volume 153.9 Å³ per formula unit, formation energy -8.96 eV per formula unit